## Relaxed crystal structure (calculated, from a machine-learned potential, ±5 kJ/mol per atom)

### Mo2Fe21C6
Space group Fm-3m (No. 225), 116 atoms in the conventional cell
Cell: a = 10.474 Å
Fe ×48 at 0.3297 0.0000 0.6703
Fe ×32 at 0.1164 0.8836 0.3836
Fe ×4 at 0.0000 0.0000 0.0000
Mo ×8 at 0.2500 0.7500 0.7500
C ×24 at 0.0000 0.2226 0.5000
Volume 287.3 Å³ per formula unit, formation energy 169 kJ/mol